Relaxed crystal structures (calculated, machine-learned potential, ±1.5 kcal/mol per atom)

### Cs2ScAuI6
Space group Fm-3m (No. 225), 40 atoms in the conventional cell
Cell: a = 11.633 Å
Cs ×8 at 0.7500 0.7500 0.7500; neighbours 12 I at 4.11 Å
Sc ×4 at 0.5000 0.0000 0.5000; neighbours 6 I at 2.86 Å
Au ×4 at 0.0000 0.0000 0.5000; neighbours 6 I at 2.95 Å
I ×24 at 0.2462 0.0000 0.0000; neighbours 1 Sc at 2.86 Å, 1 Au at 2.95 Å, 4 Cs at 4.11 Å
Volume 393.6 Å³ per formula unit, formation energy -285 kcal/mol
Same arrangement of atoms: Cs2LiAuCl6, Rb2KScBr6, Ca2ZnMoO6, Cs2KNdCl6

### Th4FeSn8
Space group Pmm2 (No. 25), 13 atoms in the conventional cell
Cell: a = 4.415 Å, b = 4.453 Å, c = 17.112 Å
Th ×1 at 0.0000 0.5000 0.3986; neighbours 10 Sn at 3.22–3.56 Å, 1 Fe at 3.54 Å, 6 Th at 4.14–4.45 Å
Th ×1 at 0.0000 0.0000 0.8938; neighbours 10 Sn at 3.22–3.44 Å, 6 Th at 4.27–4.45 Å
Th ×1 at 0.5000 0.0000 0.1073; neighbours 10 Sn at 3.30–3.68 Å, 4 Fe at 3.45 Å, 6 Th at 4.27–4.45 Å
Th ×1 at 0.5000 0.5000 0.6030; neighbours 10 Sn at 3.22–3.56 Å, 6 Th at 4.14–4.45 Å
Fe ×1 at 0.0000 0.5000 0.1915; neighbours 5 Sn at 2.47–2.52 Å, 5 Th at 3.45–3.54 Å
Sn ×1 at 0.0000 0.0000 0.2603; neighbours 2 Fe at 2.52 Å, 4 Sn at 3.14 Å, 4 Th at 3.25–3.42 Å
Sn ×1 at 0.0000 0.5000 0.7482; neighbours 4 Sn at 3.14 Å, 4 Th at 3.32–3.34 Å
Sn ×1 at 0.5000 0.5000 0.2607; neighbours 2 Fe at 2.51 Å, 4 Sn at 3.14 Å, 4 Th at 3.23–3.44 Å
Sn ×1 at 0.5000 0.0000 0.7483; neighbours 4 Sn at 3.14 Å, 4 Th at 3.33 Å
Sn ×1 at 0.0000 0.5000 0.0474; neighbours 1 Fe at 2.47 Å, 2 Sn at 2.91 Å, 6 Th at 3.30–3.44 Å
Sn ×1 at 0.0000 0.0000 0.5609; neighbours 2 Sn at 3.02 Å, 6 Th at 3.22–3.56 Å
Sn ×1 at 0.5000 0.0000 0.4407; neighbours 2 Sn at 3.02 Å, 6 Th at 3.22–3.56 Å
Sn ×1 at 0.5000 0.5000 0.9362; neighbours 2 Sn at 2.91 Å, 6 Th at 3.22–3.68 Å
Volume 336.4 Å³ per formula unit, formation energy -182 kcal/mol

### KCrC4O8
Space group P-1 (No. 2), 28 atoms in the conventional cell
Cell: a = 3.269 Å, b = 9.654 Å, c = 11.064 Å, α = 89.31 °, β = 89.88 °, γ = 89.94 °
K ×2 at 0.2409 0.9993 0.7490; neighbours 6 O at 2.67–2.80 Å
Cr ×1 at 0.0000 0.5000 0.0000; neighbours 6 O at 1.95–2.10 Å
Cr ×1 at 0.0000 0.5000 0.5000; neighbours 6 O at 1.95–2.10 Å
C ×2 at 0.7667 0.7653 0.9346; neighbours 2 O at 1.22–1.29 Å, 1 C at 1.55 Å
C ×2 at 0.7671 0.2345 0.5647; neighbours 2 O at 1.22–1.29 Å, 1 C at 1.54 Å
C ×2 at 0.4776 0.6695 0.3509; neighbours 2 O at 1.20–1.34 Å, 1 C at 1.54 Å
C ×2 at 0.4765 0.3309 0.1495; neighbours 2 O at 1.20–1.34 Å, 1 C at 1.55 Å
O ×2 at 0.3393 0.7118 0.7638; neighbours 1 C at 1.20 Å, 1 K at 2.80 Å
O ×2 at 0.3372 0.2874 0.7357; neighbours 1 C at 1.20 Å, 1 K at 2.80 Å
O ×2 at 0.7500 0.8902 0.9185; neighbours 1 C at 1.22 Å, 2 K at 2.67–2.71 Å
O ×2 at 0.7504 0.1096 0.5803; neighbours 1 C at 1.22 Å, 2 K at 2.67–2.71 Å
O ×2 at 0.4853 0.5382 0.3910; neighbours 1 C at 1.34 Å, 2 Cr at 2.02–2.10 Å
O ×2 at 0.4840 0.4622 0.1092; neighbours 1 C at 1.34 Å, 2 Cr at 2.02–2.10 Å
O ×2 at 0.9723 0.7003 0.0168; neighbours 1 C at 1.29 Å, 1 Cr at 1.95 Å
O ×2 at 0.9737 0.2999 0.4827; neighbours 1 C at 1.29 Å, 1 Cr at 1.95 Å
Volume 174.6 Å³ per formula unit, formation energy -473 kcal/mol

### B3C3N7
Space group P2_12_12_1 (No. 19), 104 atoms in the conventional cell
Cell: a = 7.740 Å, b = 11.746 Å, c = 15.055 Å
B ×4 at 0.4487 0.0695 0.1440; neighbours 3 N at 1.38–1.53 Å, 1 B at 1.99 Å
B ×4 at 0.3740 0.1127 0.3242; neighbours 3 N at 1.36–1.53 Å
B ×4 at 0.4724 0.9293 0.2173; neighbours 3 N at 1.39–1.58 Å, 1 B at 1.99 Å
B ×4 at 0.6222 0.0626 0.3094; neighbours 3 N at 1.37–1.55 Å
B ×4 at 0.4684 0.2172 0.8638; neighbours 4 N at 1.53 Å
B ×4 at 0.5270 0.0965 0.4764; neighbours 2 N at 1.27–1.37 Å
C ×4 at 0.9308 0.4377 0.3699; neighbours 2 N at 1.17–1.28 Å
C ×4 at 0.4457 0.3966 0.4459; neighbours 2 N at 1.16–1.33 Å
C ×4 at 0.3376 0.8069 0.3196; neighbours 2 N at 1.19–1.25 Å
C ×4 at 0.7144 0.3206 0.9189; neighbours 2 N at 1.20–1.23 Å
C ×4 at 0.1199 0.2039 0.2787; neighbours 2 N at 1.17–1.25 Å
C ×4 at 0.8853 0.9681 0.3377; neighbours 2 N at 1.19–1.25 Å
N ×4 at 0.5188 0.0863 0.5604; neighbours 1 B at 1.27 Å, 1 C at 1.28 Å
N ×4 at 0.8492 0.4596 0.3070; neighbours 1 C at 1.17 Å
N ×4 at 0.4060 0.3463 0.5090; neighbours 1 C at 1.16 Å
N ×4 at 0.4794 0.4569 0.3731; neighbours 1 C at 1.33 Å, 2 B at 1.45 Å
N ×4 at 0.4549 0.8286 0.2649; neighbours 1 C at 1.25 Å, 1 B at 1.39 Å
N ×4 at 0.2293 0.7773 0.3705; neighbours 1 C at 1.19 Å, 1 B at 1.53 Å
N ×4 at 0.3651 0.1478 0.0908; neighbours 1 C at 1.23 Å, 1 B at 1.38 Å
N ×4 at 0.5674 0.2915 0.9300; neighbours 1 C at 1.20 Å, 1 B at 1.53 Å
N ×4 at 0.0199 0.2452 0.2297; neighbours 1 C at 1.17 Å, 1 B at 1.53 Å
N ×4 at 0.2211 0.1679 0.3373; neighbours 1 C at 1.25 Å, 1 B at 1.36 Å
N ×4 at 0.7883 0.0288 0.2916; neighbours 1 C at 1.25 Å, 1 B at 1.37 Å
N ×4 at 0.5216 0.0931 0.8780; neighbours 1 C at 1.19 Å, 1 B at 1.53 Å
N ×4 at 0.5212 0.0973 0.3853; neighbours 3 B at 1.37–1.47 Å
N ×4 at 0.4661 0.0589 0.2447; neighbours 4 B at 1.53–1.58 Å
Volume 171.1 Å³ per formula unit, formation energy -2 kcal/mol

### Sr4ZnCuW2O12
Space group P4/m (No. 83), 20 atoms in the conventional cell
Cell: a = 5.466 Å, c = 8.215 Å
Sr ×4 at 0.0000 0.5000 0.2495; neighbours 12 O at 2.57–3.09 Å
Zn ×1 at 0.0000 0.0000 0.0000; neighbours 6 O at 2.03–2.19 Å
Cu ×1 at 0.5000 0.5000 0.5000; neighbours 6 O at 2.00–2.20 Å
W ×1 at 0.5000 0.5000 0.0000; neighbours 6 O at 1.91 Å
W ×1 at 0.0000 0.0000 0.5000; neighbours 6 O at 1.91 Å
O ×2 at 0.0000 0.0000 0.2661; neighbours 1 W at 1.92 Å, 1 Zn at 2.19 Å, 4 Sr at 2.74 Å
O ×2 at 0.5000 0.5000 0.7681; neighbours 1 W at 1.91 Å, 1 Cu at 2.20 Å, 4 Sr at 2.74 Å
O ×4 at 0.7176 0.7941 0.5000; neighbours 1 W at 1.91 Å, 1 Cu at 2.00 Å, 4 Sr at 2.63–3.03 Å
O ×4 at 0.2089 0.3072 0.0000; neighbours 1 W at 1.91 Å, 1 Zn at 2.03 Å, 4 Sr at 2.57–3.09 Å
Volume 245.5 Å³ per formula unit, formation energy -1216 kcal/mol

### Tb2SmS4
Space group I-42d (No. 122), 28 atoms in the conventional cell
Cell: a = 8.364 Å, c = 8.313 Å
Tb ×8 at 0.2500 0.3743 0.3750; neighbours 8 S at 2.75–3.00 Å
Sm ×4 at 0.5000 0.0000 0.2500; neighbours 8 S at 2.83–3.00 Å
S ×16 at 0.8259 0.5742 0.0567; neighbours 4 Tb at 2.75–3.00 Å, 2 Sm at 2.83–3.00 Å
Volume 145.4 Å³ per formula unit, formation energy -389 kcal/mol
Same arrangement of atoms: EuGd2S4, Rb2BaCl4, SrNd2S4, EuEr2S4